Crystal structures (calculated, from a machine-learned potential, ±0.05 eV per atom)

CaAu
Space group Cmcm (No. 63), 8 atoms in the conventional cell
Cell: a = 3.981 Å, b = 11.010 Å, c = 4.536 Å
Ca ×4 at 0.0000 0.3591 0.2500; neighbours 7 Au at 3.08–3.14 Å, 8 Ca at 3.84–3.98 Å
Au ×4 at 0.0000 0.0795 0.2500; neighbours 2 Au at 2.87 Å, 7 Ca at 3.08–3.14 Å
Volume 49.7 Å³ per formula unit, formation energy −1.38 eV per formula unit

---

CaAu3
Space group Fm-3m (No. 225), 16 atoms in the conventional cell
Cell: a = 6.757 Å
Ca ×4 at 0.0000 0.0000 0.5000; neighbours 14 Au at 2.93–3.38 Å
Au ×8 at 0.2500 0.7500 0.2500; neighbours 10 Au at 2.93–3.38 Å, 4 Ca at 2.93 Å
Au ×4 at 0.0000 0.0000 0.0000; neighbours 8 Au at 2.93 Å, 6 Ca at 3.38 Å
Volume 77.1 Å³ per formula unit, formation energy −1.61 eV per formula unit
Same arrangement of atoms: MgYb3, ErTa3, MgCe3, CsYb3

### CaAu5
Space group F-43m (No. 216), 24 atoms in the conventional cell
Cell: a = 7.697 Å
Ca ×4 at 0.0000 0.0000 0.0000; neighbours 16 Au at 3.19–3.33 Å
Au ×16 at 0.1247 0.8753 0.3753; neighbours 9 Au at 2.72–3.19 Å, 3 Ca at 3.19 Å
Au ×4 at 0.7500 0.2500 0.7500; neighbours 12 Au at 3.19 Å, 4 Ca at 3.33 Å
Volume 114.0 Å³ per formula unit, formation energy -2.07 eV per formula unit
Same arrangement of atoms: PuPt5, PaPt5, ZrNi5

---

### CaAu4Cd2
Space group I4/mmm (No. 139), 14 atoms in the conventional cell
Cell: a = 7.076 Å, c = 5.478 Å
Ca ×2 at 0.5000 0.5000 0.5000; neighbours 12 Au at 3.04–3.37 Å, 8 Cd at 3.79 Å
Cd ×4 at 0.0000 0.5000 0.7500; neighbours 2 Cd at 2.74 Å, 8 Au at 2.90 Å, 4 Ca at 3.79 Å
Au ×8 at 0.3033 0.3033 0.0000; neighbours 4 Au at 2.78–2.94 Å, 4 Cd at 2.90 Å, 3 Ca at 3.04–3.37 Å
Volume 137.1 Å³ per formula unit, formation energy -2.85 eV per formula unit
Same arrangement of atoms: HfV2Ga4, ErTi2Ga4, YTi2Ga4, CeAu4Zn2

---

### CaAu2Cd
Space group Fm-3m (No. 225), 16 atoms in the conventional cell
Cell: a = 6.883 Å
Ca ×4 at 0.0000 0.0000 0.0000; neighbours 8 Au at 2.98 Å, 6 Cd at 3.44 Å
Cd ×4 at 0.5000 0.5000 0.5000; neighbours 8 Au at 2.98 Å, 6 Ca at 3.44 Å
Au ×8 at 0.2500 0.2500 0.2500; neighbours 4 Cd at 2.98 Å, 4 Ca at 2.98 Å
Volume 81.5 Å³ per formula unit, formation energy -1.90 eV per formula unit
Same arrangement of atoms: LuCdHg2, YbAgHg2, Li2SrSn, Mg2PrNd